Lowest-energy products of mixtures of solids, 0 K (calculated, machine-learned potential)

Yb2O3 + 3 Eu → 2 Yb + 3 EuO   -0.03 ± 0.16 eV
3 Ga2Se3 + 5 Cs2Se → 2 Cs5Ga3Se7   -6.96 ± 0.9 eV
Nd2O3 + Cr: no products of lower energy found
YBr3 + Zr: no products of lower energy found
3 ThBr4 + 4 Tb → 3 Th + 4 TbBr3   -2.98 ± 0.4 eV
PrI3 + ZnI2: no products of lower energy found
2 Al2Te3 + 7 Ni → 4 NiAl + 3 NiTe2   -2.32 ± 0.7 eV
EuSe + Li: no products of lower energy found
CaSe + Al: no products of lower energy found
KCl + Ce: no products of lower energy found

MgF2 + Tc: no products of lower energy found
Er2S3 + 2 Gd → Er + ErS + 2 GdS   -40 ± 6 kcal/mol

Re2O7 + Sb2O3 → 2 ReO3 + 2 SbO2   -137 ± 20 kJ/mol
ZnBr2 + TcBr4: no products of lower energy found
HgS + Sn → Hg + SnS   -54 ± 10 kJ/mol
2 EuF3 + 3 Sr → 2 Eu + 3 SrF2   -478 ± 20 kJ/mol

9 GeSe + 3 Yb2Se3 -> 4 Ge + 5 GeSe2 + 2 Yb3Se4   −8 ± 120 kJ/mol
IrBr3 + Ac -> Ir + AcBr3   −777 ± 10 kJ/mol
PrI3 + ZrI4: no products of lower energy found
Pr2Te3 + Al: no products of lower energy found
3 ZrTe2 + 4 Lu -> 3 Zr + 2 Lu2Te3   −631 ± 50 kJ/mol
4 RuF3 + 3 Hf -> 4 Ru + 3 HfF4   −3278 ± 40 kJ/mol
3 Al2O3 + 6 Er -> 2 ErAl2 + Er2O3 + 2 ErAlO3   −811 ± 40 kJ/mol
SrCl2 + Cu: no products of lower energy found
TmI3 + Ag: no products of lower energy found
2 H2Se + Gd2Se3 -> 2 H2 + Se + 2 GdSe2   −18 ± 60 kJ/mol